# Crystal structures (computed, ±0.03 eV/atom)

### K2MgCo2O4
Space group Cm (No. 8), 18 atoms in the conventional cell
Cell: a = 14.534 Å, b = 3.189 Å, c = 5.231 Å, β = 93.08 °
K ×2 at 0.1446 0.5000 0.7376; neighbours 6 O at 2.62–2.90 Å
K ×2 at 0.2482 0.0000 0.2795; neighbours 6 O at 2.63–2.87 Å
Mg ×2 at 0.9549 0.5000 0.4810; neighbours 5 O at 2.11–2.27 Å
Co ×2 at 0.3608 0.5000 0.8751; neighbours 4 O at 1.95–2.04 Å
Co ×2 at 0.0264 0.0000 0.1057; neighbours 4 O at 1.95–2.02 Å
O ×2 at 0.4009 0.5000 0.2556; neighbours 2 Co at 2.02–2.04 Å, 2 Mg at 2.11 Å, 2 K at 2.74 Å
O ×2 at 0.0842 0.5000 0.2567; neighbours 2 Co at 1.95 Å, 1 Mg at 2.27 Å, 4 K at 2.62–2.90 Å
O ×2 at 0.2911 0.0000 0.7744; neighbours 2 Co at 1.95 Å, 4 K at 2.63–2.75 Å
O ×2 at 0.9889 0.0000 0.7344; neighbours 2 Co at 1.99–2.04 Å, 2 Mg at 2.11 Å, 2 K at 2.77 Å
Volume 121.0 Å³ per formula unit, formation energy −1.651 eV/atom

---

### Co5Se4Br2O12
Space group P-1 (No. 2), 23 atoms in the conventional cell
Cell: a = 6.464 Å, b = 7.714 Å, c = 7.718 Å, α = 66.62 °, β = 73.64 °, γ = 81.36 °
Co ×1 at 0.0000 0.0000 0.0000; neighbours 4 O at 2.02–2.07 Å, 2 Br at 2.68 Å
Co ×2 at 0.3223 0.8732 0.6532; neighbours 5 O at 2.03–2.14 Å, 1 Br at 2.68 Å
Co ×2 at 0.1240 0.6965 0.4189; neighbours 5 O at 2.03–2.12 Å, 1 Br at 2.99 Å
Se ×2 at 0.7929 0.8299 0.7769; neighbours 3 O at 1.68–1.71 Å
Se ×2 at 0.6557 0.6931 0.3183; neighbours 3 O at 1.69 Å
Br ×2 at 0.8016 0.3387 0.9668; neighbours 3 Co at 2.68–2.99 Å
O ×2 at 0.7351 0.9201 0.2211; neighbours 1 Se at 1.70 Å, 2 Co at 2.02–2.11 Å
O ×2 at 0.6423 0.9002 0.6129; neighbours 1 Se at 1.68 Å, 2 Co at 2.03–2.08 Å
O ×2 at 0.8291 0.5911 0.4648; neighbours 1 Se at 1.70 Å, 2 Co at 2.05–2.07 Å
O ×2 at 0.0390 0.7985 0.6362; neighbours 1 Se at 1.70 Å, 2 Co at 2.03–2.05 Å
O ×2 at 0.4205 0.7005 0.4829; neighbours 1 Se at 1.69 Å, 2 Co at 2.12–2.14 Å
O ×2 at 0.1643 0.9640 0.2067; neighbours 1 Se at 1.71 Å, 2 Co at 2.06 Å
Volume 338.6 Å³ per formula unit, formation energy −1.090 eV/atom

---

### KMg6TiO8
Space group P4/mmm (No. 123), 16 atoms in the conventional cell
Cell: a = 4.418 Å, c = 8.531 Å
K ×1 at 0.0000 0.0000 0.5000; neighbours 6 O at 2.21–2.38 Å
Mg ×1 at 0.5000 0.5000 0.0000; neighbours 6 O at 2.11–2.21 Å
Mg ×1 at 0.5000 0.5000 0.5000; neighbours 6 O at 2.16–2.21 Å
Mg ×4 at 0.5000 0.0000 0.7415; neighbours 6 O at 2.06–2.23 Å
Ti ×1 at 0.0000 0.0000 0.0000; neighbours 6 O at 1.89–2.21 Å
O ×2 at 0.0000 0.0000 0.7787; neighbours 1 Ti at 1.89 Å, 4 Mg at 2.23 Å, 1 K at 2.38 Å
O ×2 at 0.5000 0.5000 0.7532; neighbours 6 Mg at 2.11–2.21 Å
O ×2 at 0.5000 0.0000 0.0000; neighbours 4 Mg at 2.21 Å, 2 Ti at 2.21 Å
O ×2 at 0.5000 0.0000 0.5000; neighbours 4 Mg at 2.06–2.21 Å, 2 K at 2.21 Å
Volume 166.6 Å³ per formula unit, formation energy −2.706 eV/atom

---

### Na9Ni11O20
Space group P-1 (No. 2), 40 atoms in the conventional cell
Cell: a = 6.759 Å, b = 7.874 Å, c = 8.019 Å, α = 64.37 °, β = 86.01 °, γ = 89.28 °
Na ×2 at 0.5924 0.3999 0.8998; neighbours 6 O at 2.24–2.35 Å
Na ×2 at 0.1135 0.3983 0.4055; neighbours 6 O at 2.24–2.40 Å
Na ×2 at 0.2090 0.7956 0.2963; neighbours 6 O at 2.23–2.39 Å
Na ×1 at 0.5000 0.0000 0.0000; neighbours 6 O at 2.22–2.47 Å
Na ×2 at 0.6939 0.8023 0.7977; neighbours 6 O at 2.26–2.39 Å
Ni ×1 at 0.0000 0.5000 0.0000; neighbours 6 O at 1.88–2.14 Å
Ni ×1 at 0.5000 0.5000 0.5000; neighbours 6 O at 2.05–2.08 Å
Ni ×2 at 0.2875 0.7004 0.6984; neighbours 6 O at 1.89–1.93 Å
Ni ×2 at 0.8036 0.7006 0.1972; neighbours 6 O at 1.87–2.21 Å
Ni ×2 at 0.0918 0.8980 0.8943; neighbours 6 O at 1.90–2.12 Å
Ni ×2 at 0.6027 0.9004 0.4017; neighbours 6 O at 2.02–2.14 Å
Ni ×1 at 0.0000 0.0000 0.5000; neighbours 6 O at 2.10–2.13 Å
O ×2 at 0.4455 0.3379 0.3604; neighbours 3 Ni at 1.89–2.08 Å, 3 Na at 2.24–2.32 Å
O ×2 at 0.9323 0.3388 0.8860; neighbours 3 Ni at 1.93 Å, 3 Na at 2.35–2.40 Å
O ×2 at 0.2645 0.4775 0.9254; neighbours 3 Ni at 1.88–2.10 Å, 3 Na at 2.28–2.39 Å
O ×2 at 0.7844 0.4611 0.4128; neighbours 3 Ni at 1.93–2.06 Å, 3 Na at 2.27–2.34 Å
O ×2 at 0.3538 0.8471 0.8248; neighbours 3 Ni at 1.91–2.04 Å, 3 Na at 2.27–2.47 Å
O ×2 at 0.5428 0.7449 0.2618; neighbours 3 Ni at 1.87–2.05 Å, 3 Na at 2.22–2.30 Å
O ×2 at 0.8976 0.8780 0.3303; neighbours 4 Ni at 1.90–2.21 Å, 2 Na at 2.23–2.29 Å
O ×2 at 0.0195 0.7508 0.7446; neighbours 4 Ni at 1.90–2.14 Å, 2 Na at 2.24–2.28 Å
O ×2 at 0.2990 0.9288 0.4795; neighbours 4 Ni at 1.89–2.14 Å, 2 Na at 2.26–2.31 Å
O ×2 at 0.8277 0.9313 0.9758; neighbours 3 Ni at 1.91–2.12 Å, 3 Na at 2.29–2.33 Å
Volume 383.8 Å³ per formula unit, formation energy −1.377 eV/atom

---

### Li4ZnP2S8
Space group P1 (No. 1), 45 atoms in the conventional cell
Cell: a = 6.309 Å, b = 7.747 Å, c = 18.154 Å, α = 89.87 °, β = 89.87 °, γ = 89.61 °
Li ×1 at 0.6887 0.7653 0.3329; neighbours 4 S at 2.34–2.42 Å
Li ×1 at 0.6960 0.7664 0.9986; neighbours 4 S at 2.39–2.41 Å
Li ×1 at 0.3117 0.7436 0.5005; neighbours 4 S at 2.35–2.41 Å
Li ×1 at 0.3129 0.7308 0.8395; neighbours 4 S at 2.34–2.43 Å
Li ×1 at 0.6875 0.2414 0.3283; neighbours 4 S at 2.33–2.40 Å
Li ×1 at 0.3082 0.2679 0.1629; neighbours 4 S at 2.35–2.44 Å
Li ×1 at 0.3149 0.2439 0.5011; neighbours 4 S at 2.36–2.39 Å
Li ×1 at 0.3214 0.2504 0.8346; neighbours 4 S at 2.36–2.42 Å
Li ×1 at 0.8430 0.0100 0.5006; neighbours 4 S at 2.41–2.55 Å
Li ×1 at 0.8472 0.0150 0.8223; neighbours 4 S at 2.37–2.57 Å
Li ×1 at 0.1460 0.4943 0.3313; neighbours 4 S at 2.42–2.58 Å
Li ×1 at 0.1474 0.4529 0.6615; neighbours 4 S at 2.42–2.66 Å
Zn ×1 at 0.6944 0.7397 0.6668; neighbours 4 S at 2.34–2.40 Å
Zn ×1 at 0.3028 0.7593 0.1634; neighbours 4 S at 2.33–2.38 Å
Zn ×1 at 0.6965 0.2614 0.0009; neighbours 4 S at 2.33–2.38 Å
P ×1 at 0.1675 0.0031 0.3291; neighbours 4 S at 2.00–2.08 Å
P ×1 at 0.1875 0.9829 0.6693; neighbours 4 S at 2.01–2.08 Å
P ×1 at 0.1949 0.0080 0.0019; neighbours 4 S at 2.00–2.09 Å
P ×1 at 0.8121 0.5160 0.1650; neighbours 4 S at 2.04 Å
P ×1 at 0.8149 0.5012 0.5009; neighbours 4 S at 2.04–2.06 Å
P ×1 at 0.8240 0.4910 0.8315; neighbours 4 S at 2.00–2.09 Å
S ×1 at 0.3234 0.7799 0.2939; neighbours 1 P at 2.08 Å, 1 Zn at 2.38 Å, 2 Li at 2.41–2.58 Å
S ×1 at 0.3270 0.7551 0.6327; neighbours 1 P at 2.08 Å, 1 Zn at 2.40 Å, 2 Li at 2.41–2.66 Å
S ×1 at 0.3251 0.7858 0.9686; neighbours 1 P at 2.00 Å, 2 Li at 2.38–2.41 Å
S ×1 at 0.6666 0.7374 0.1299; neighbours 1 P at 2.04 Å, 1 Zn at 2.38 Å, 1 Li at 2.40 Å
S ×1 at 0.6740 0.7233 0.4651; neighbours 1 P at 2.04 Å, 3 Li at 2.38–2.55 Å
S ×1 at 0.6782 0.7198 0.7974; neighbours 1 P at 2.09 Å, 1 Zn at 2.38 Å, 2 Li at 2.43–2.57 Å
S ×1 at 0.3247 0.2177 0.2939; neighbours 1 P at 2.04 Å, 3 Li at 2.38–2.51 Å
S ×1 at 0.3479 0.1858 0.6299; neighbours 1 P at 2.01 Å, 2 Li at 2.39–2.49 Å
S ×1 at 0.3333 0.2329 0.9674; neighbours 1 P at 2.05 Å, 1 Zn at 2.38 Å, 1 Li at 2.42 Å
S ×1 at 0.6825 0.2894 0.1296; neighbours 1 P at 2.05 Å, 1 Zn at 2.35 Å, 1 Li at 2.44 Å
S ×1 at 0.6701 0.2882 0.4591; neighbours 1 P at 2.04 Å, 3 Li at 2.39–2.52 Å
S ×1 at 0.6718 0.2894 0.7886; neighbours 1 P at 2.00 Å, 2 Li at 2.38–2.47 Å
S ×1 at 0.1636 0.0132 0.1141; neighbours 1 P at 2.05 Å, 1 Zn at 2.33 Å, 1 Li at 2.35 Å
S ×1 at 0.1862 0.9956 0.4417; neighbours 1 P at 2.05 Å, 3 Li at 2.36–2.41 Å
S ×1 at 0.2024 0.9864 0.7815; neighbours 1 P at 2.04 Å, 3 Li at 2.34–2.39 Å
S ×1 at 0.7965 0.5057 0.2771; neighbours 1 P at 2.04 Å, 3 Li at 2.35–2.42 Å
S ×1 at 0.7882 0.4755 0.6136; neighbours 1 P at 2.06 Å, 1 Zn at 2.34 Å, 1 Li at 2.43 Å
S ×1 at 0.8318 0.5073 0.9445; neighbours 1 P at 2.06 Å, 1 Zn at 2.33 Å, 1 Li at 2.39 Å
S ×1 at 0.8768 0.0012 0.2861; neighbours 1 P at 2.00 Å, 2 Li at 2.33 Å
S ×1 at 0.8753 0.9934 0.6361; neighbours 1 P at 2.06 Å, 1 Zn at 2.34 Å, 1 Li at 2.47 Å
S ×1 at 0.8876 0.0180 0.9588; neighbours 1 P at 2.09 Å, 1 Zn at 2.36 Å, 2 Li at 2.41–2.49 Å
S ×1 at 0.1133 0.5190 0.1226; neighbours 1 P at 2.05 Å, 1 Zn at 2.34 Å, 1 Li at 2.41 Å
S ×1 at 0.1228 0.4961 0.4668; neighbours 1 P at 2.04 Å, 3 Li at 2.35–2.46 Å
S ×1 at 0.1272 0.4933 0.7933; neighbours 1 P at 2.03 Å, 3 Li at 2.35–2.42 Å
Volume 295.7 Å³ per formula unit, formation energy −0.959 eV/atom

---

### Rb2MgFe2O4
Space group P1 (No. 1), 9 atoms in the conventional cell
Cell: a = 5.458 Å, b = 5.579 Å, c = 6.533 Å, α = 109.71 °, β = 101.46 °, γ = 110.10 °
Rb ×1 at 0.0076 0.7263 0.3517; neighbours 6 O at 2.70–3.30 Å
Rb ×1 at 0.6719 0.2499 0.5633; neighbours 5 O at 2.77–3.40 Å
Mg ×1 at 0.3254 0.3701 0.0235; neighbours 4 O at 1.90–2.14 Å
Fe ×1 at 0.8106 0.0240 0.0134; neighbours 4 O at 1.93–2.22 Å
Fe ×1 at 0.2457 0.8888 0.9593; neighbours 4 O at 1.88–2.22 Å
O ×1 at 0.5696 0.1979 0.9490; neighbours 1 Mg at 1.94 Å, 2 Fe at 1.94–2.03 Å, 2 Rb at 2.77–2.96 Å
O ×1 at 0.9838 0.9704 0.7757; neighbours 2 Fe at 1.96 Å, 1 Mg at 2.14 Å, 3 Rb at 2.70–3.40 Å
O ×1 at 0.1838 0.1994 0.2366; neighbours 2 Fe at 1.93–2.22 Å, 1 Mg at 2.06 Å, 3 Rb at 2.89–3.30 Å
O ×1 at 0.4773 0.7654 0.1033; neighbours 2 Fe at 1.88–2.22 Å, 1 Mg at 1.90 Å, 3 Rb at 2.96–3.28 Å
Volume 164.3 Å³ per formula unit, formation energy −1.589 eV/atom